Relaxed crystal structures (calculated, ±0.05 eV per atom)

### CdSO3
Space group R-3 (No. 148), 90 atoms in the conventional cell
Cell: a = 13.220 Å, c = 8.261 Å
Cd ×18 at 0.9537 0.2213 0.4060; neighbours 6 O at 2.23–2.32 Å
S ×18 at 0.8275 0.9838 0.1947; neighbours 3 O at 1.53 Å
O ×18 at 0.5996 0.6542 0.5261; neighbours 1 S at 1.53 Å, 2 Cd at 2.28 Å
O ×18 at 0.8161 0.2423 0.5492; neighbours 1 S at 1.53 Å, 2 Cd at 2.30 Å
O ×18 at 0.0281 0.1733 0.6295; neighbours 1 S at 1.54 Å, 2 Cd at 2.23–2.32 Å
Volume 69.5 Å³ per formula unit, formation energy -7.22 eV per formula unit

### MoTe4O5F20
Space group P-1 (No. 2), 60 atoms in the conventional cell
Cell: a = 9.057 Å, b = 9.859 Å, c = 10.190 Å, α = 71.62 °, β = 87.96 °, γ = 81.12 °
Te ×2 at 0.3270 0.4611 0.7994; neighbours 5 F at 1.82 Å, 1 O at 1.88 Å
Te ×2 at 0.1983 0.8165 0.3196; neighbours 5 F at 1.82 Å, 1 O at 1.86 Å
Te ×2 at 0.1968 0.3072 0.3246; neighbours 5 F at 1.82 Å, 1 O at 1.87 Å
Te ×2 at 0.3341 0.9681 0.8056; neighbours 5 F at 1.82–1.88 Å, 1 O at 1.84 Å
Mo ×2 at 0.2226 0.1604 0.0520; neighbours 5 O at 1.65–1.95 Å, 1 F at 2.54 Å
O ×2 at 0.2832 0.2504 0.1770; neighbours 1 Te at 1.87 Å, 1 Mo at 1.90 Å
O ×2 at 0.3451 0.2690 0.9164; neighbours 1 Te at 1.88 Å, 1 Mo at 1.90 Å
O ×2 at 0.1712 0.0072 0.2031; neighbours 1 Te at 1.86 Å, 1 Mo at 1.89 Å
O ×2 at 0.0548 0.2518 0.0037; neighbours 1 Mo at 1.65 Å
O ×2 at 0.2430 0.0221 0.9491; neighbours 1 Te at 1.84 Å, 1 Mo at 1.95 Å
F ×2 at 0.2166 0.5228 0.9296; neighbours 1 Te at 1.83 Å
F ×2 at 0.4989 0.4832 0.8727; neighbours 1 Te at 1.82 Å
F ×2 at 0.0885 0.8703 0.4530; neighbours 1 Te at 1.82 Å
F ×2 at 0.0282 0.7870 0.2480; neighbours 1 Te at 1.83 Å
F ×2 at 0.4325 0.9162 0.6658; neighbours 1 Te at 1.82 Å
F ×2 at 0.1618 0.4956 0.2152; neighbours 1 Te at 1.82 Å
F ×2 at 0.0125 0.2810 0.2771; neighbours 1 Te at 1.83 Å
F ×2 at 0.3086 0.6490 0.6898; neighbours 1 Te at 1.82 Å
F ×2 at 0.3687 0.8406 0.3943; neighbours 1 Te at 1.82 Å
F ×2 at 0.3170 0.1551 0.6931; neighbours 1 Te at 1.83 Å
F ×2 at 0.4341 0.4072 0.6646; neighbours 1 Te at 1.82 Å
F ×2 at 0.5222 0.9843 0.8665; neighbours 1 Te at 1.88 Å, 1 Mo at 2.54 Å
F ×2 at 0.1106 0.3606 0.4685; neighbours 1 Te at 1.82 Å
F ×2 at 0.2291 0.1198 0.4377; neighbours 1 Te at 1.83 Å
F ×2 at 0.1582 0.9440 0.7411; neighbours 1 Te at 1.82 Å
F ×2 at 0.2223 0.6292 0.4306; neighbours 1 Te at 1.82 Å
F ×2 at 0.3663 0.7783 0.9106; neighbours 1 Te at 1.82 Å
F ×2 at 0.1551 0.4421 0.7228; neighbours 1 Te at 1.83 Å
F ×2 at 0.3077 0.7580 0.1877; neighbours 1 Te at 1.83 Å
F ×2 at 0.3772 0.3347 0.3767; neighbours 1 Te at 1.82 Å
Volume 426.5 Å³ per formula unit, formation energy -59.06 eV per formula unit

### Na5LiN2
Space group P2/m (No. 10), 8 atoms in the conventional cell
Cell: a = 4.357 Å, b = 4.381 Å, c = 7.592 Å, β = 90.01 °
Na ×2 at 0.4126 0.5000 0.6642; neighbours 3 N at 2.55–2.58 Å
Na ×2 at 0.5779 0.0000 0.8310; neighbours 3 N at 2.54–2.56 Å
Na ×1 at 0.0000 0.5000 0.0000; neighbours 2 N at 2.18 Å
Li ×1 at 0.0000 0.0000 0.5000; neighbours 2 N at 2.18 Å
N ×1 at 0.5000 0.0000 0.5000; neighbours 2 Li at 2.18 Å, 6 Na at 2.54 Å
N ×1 at 0.5000 0.5000 0.0000; neighbours 8 Na at 2.18–2.58 Å
Volume 144.9 Å³ per formula unit, formation energy 1.29 eV per formula unit

* * *

LuPd2Ga
Space group Fm-3m (No. 225), 16 atoms in the conventional cell
Cell: a = 6.440 Å
Lu ×4 at 0.5000 0.5000 0.5000
Ga ×4 at 0.5000 0.0000 0.5000
Pd ×8 at 0.2500 0.2500 0.2500
Volume 66.8 Å³ per formula unit, formation energy -3.64 eV per formula unit
Same arrangement of atoms: GdRh2Cd, DyThTc2, MgPmRh2, BeHfRh2

La2U2Se9
Space group Pmma (No. 51), 26 atoms in the conventional cell
Cell: a = 10.785 Å, b = 5.542 Å, c = 10.535 Å
La ×2 at 0.2500 0.5000 0.0705
La ×2 at 0.2500 0.5000 0.5268
U ×4 at 0.4930 0.0000 0.7511
Se ×2 at 0.2500 0.0000 0.1817
Se ×4 at 0.9457 0.5000 0.6887
Se ×4 at 0.3751 0.0000 0.5002
Se ×4 at 0.5000 0.7491 0.0000
Se ×4 at 0.2500 0.7494 0.7885
Volume 314.8 Å³ per formula unit, formation energy -21.84 eV per formula unit

Rb2TlGaF6
Space group Fm-3m (No. 225), 40 atoms in the conventional cell
Cell: a = 8.959 Å
Rb ×8 at 0.7500 0.2500 0.7500
Tl ×4 at 0.0000 0.0000 0.0000
Ga ×4 at 0.5000 0.0000 0.0000
F ×24 at 0.7103 0.0000 0.0000
Volume 179.8 Å³ per formula unit, formation energy -27.82 eV per formula unit
Same arrangement of atoms: Rb2NaCoF6, K2RhAuF6

TlErSe2
Space group R-3m (No. 166), 12 atoms in the conventional cell
Cell: a = 4.122 Å, c = 22.864 Å
Er ×3 at 0.0000 0.0000 0.0000
Tl ×3 at 0.6667 0.3333 0.8333
Se ×6 at 0.3333 0.6667 0.9321
Volume 112.1 Å³ per formula unit, formation energy -6.21 eV per formula unit
Same arrangement of atoms: TlErS2, KPrS2, TlTbS2, TlDySe2

K6MnTe4
Space group P6_3mc (No. 186), 22 atoms in the conventional cell
Cell: a = 10.886 Å, c = 8.265 Å
K ×6 at 0.8520 0.7039 0.0488
K ×6 at 0.4756 0.9511 0.8643
Mn ×2 at 0.6667 0.3333 0.7469
Te ×2 at 0.6667 0.3333 0.0837
Te ×6 at 0.8071 0.6142 0.6438
Volume 424.1 Å³ per formula unit, formation energy -12.67 eV per formula unit
Same arrangement of atoms: K6CdTe4

Cs3Tm2I9
Space group P6_3/mmc (No. 194), 28 atoms in the conventional cell
Cell: a = 8.268 Å, c = 20.931 Å
Cs ×4 at 0.3333 0.6667 0.0698
Cs ×2 at 0.0000 0.0000 0.7500
Tm ×4 at 0.3333 0.6667 0.8451
I ×6 at 0.4979 0.9959 0.7500
I ×12 at 0.6761 0.8380 0.5836
Volume 619.6 Å³ per formula unit, formation energy -24.10 eV per formula unit
Same arrangement of atoms: Cs3Cr2Cl9, Rb3V2Br9, Cs3Bi2I9, Cs3Sb2I9

NaEuYSbO6
Space group F-43m (No. 216), 40 atoms in the conventional cell
Cell: a = 8.171 Å
Na ×4 at 0.0000 0.0000 0.0000
Eu ×4 at 0.5000 0.5000 0.5000
Y ×4 at 0.2500 0.2500 0.2500
Sb ×4 at 0.2500 0.2500 0.7500
O ×24 at 0.9871 0.2500 0.2500
Volume 136.4 Å³ per formula unit, formation energy -25.57 eV per formula unit
Same arrangement of atoms: NdEuHfTiO6, NaSrInWO6, KLaYSbO6, SrSmFeHfO6

YbPd2Ga
Space group Fm-3m (No. 225), 16 atoms in the conventional cell
Cell: a = 6.467 Å
Yb ×4 at 0.0000 0.0000 0.0000
Ga ×4 at 0.0000 0.5000 0.0000
Pd ×8 at 0.7500 0.2500 0.2500
Volume 67.6 Å³ per formula unit, formation energy -2.99 eV per formula unit
Same arrangement of atoms: MgYbRh2, TmCo2Sn, DyLuRh2, HoNbOs2